## Relaxed crystal structures (calculated, machine-learned potential, ±0.7 kcal/mol per atom)

### MgTi4P6O24
Space group R-3 (No. 148), 105 atoms in the conventional cell
Cell: a = 8.531 Å, c = 20.439 Å
Mg ×3 at 0.0000 0.0000 0.5000; neighbours 6 O at 2.14 Å
Ti ×6 at 0.0000 0.0000 0.3537; neighbours 6 O at 1.84–2.05 Å
Ti ×6 at 0.0000 0.0000 0.8688; neighbours 6 O at 1.89–1.95 Å
P ×18 at 0.3738 0.3254 0.5795; neighbours 4 O at 1.50–1.54 Å
O ×18 at 0.8070 0.9868 0.3084; neighbours 1 P at 1.54 Å, 1 Ti at 1.84 Å
O ×18 at 0.3236 0.8478 0.4803; neighbours 1 P at 1.50 Å, 1 Ti at 1.95 Å
O ×18 at 0.8168 0.8426 0.4240; neighbours 1 P at 1.54 Å, 1 Ti at 2.05 Å, 1 Mg at 2.14 Å
O ×18 at 0.5066 0.8630 0.5860; neighbours 1 P at 1.52 Å, 1 Ti at 1.89 Å
Volume 429.4 Å³ per formula unit, formation energy -2302 kcal/mol
Same arrangement of atoms: CdZr4P6O24, CoTi4P6O24, CaZr4P6O24

### KZr6BI14
Space group Cmce (No. 64), 88 atoms in the conventional cell
Cell: a = 15.780 Å, b = 14.195 Å, c = 12.766 Å
K ×4 at 0.5000 0.5000 0.5000; neighbours 12 I at 3.74–4.14 Å
Zr ×8 at 0.5000 0.6365 0.1011; neighbours 1 B at 2.33 Å, 5 I at 2.86–3.37 Å
Zr ×16 at 0.8926 0.4343 0.3900; neighbours 1 B at 2.39 Å, 5 I at 2.85–3.14 Å
B ×4 at 0.0000 0.5000 0.5000; neighbours 6 Zr at 2.33–2.39 Å
I ×16 at 0.3737 0.7555 0.4940; neighbours 2 Zr at 2.86–2.88 Å, 1 K at 4.14 Å
I ×8 at 0.7470 0.5000 0.5000; neighbours 2 Zr at 2.85 Å, 1 K at 3.90 Å
I ×8 at 0.7500 0.3459 0.2500; neighbours 2 Zr at 3.14 Å
I ×8 at 0.5000 0.8415 0.2341; neighbours 3 Zr at 2.93–3.37 Å, 1 K at 3.74 Å
I ×16 at 0.3747 0.5888 0.2543; neighbours 2 Zr at 2.86–2.88 Å, 1 K at 3.92 Å
Volume 714.9 Å³ per formula unit, formation energy -606 kcal/mol

### KCeSnNbO6
Space group F-43m (No. 216), 40 atoms in the conventional cell
Cell: a = 8.362 Å
K ×4 at 0.0000 0.0000 0.0000; neighbours 12 O at 2.96 Å
Ce ×4 at 0.2500 0.7500 0.2500; neighbours 6 O at 2.21 Å
Nb ×4 at 0.2500 0.2500 0.2500; neighbours 6 O at 1.98 Å
Sn ×4 at 0.0000 0.5000 0.0000
O ×24 at 0.0137 0.2500 0.2500; neighbours 1 Nb at 1.98 Å, 1 Ce at 2.21 Å, 2 K at 2.96 Å
Volume 146.2 Å³ per formula unit, formation energy -592 kcal/mol

### BaMgSn4O8
Space group P-31m (No. 162), 14 atoms in the conventional cell
Cell: a = 5.866 Å, c = 6.771 Å
Ba ×1 at 0.0000 0.0000 0.0000; neighbours 12 O at 2.67–3.39 Å
Mg ×1 at 0.0000 0.0000 0.5000; neighbours 6 O at 2.17 Å
Sn ×4 at 0.3333 0.6667 0.7063; neighbours 4 O at 1.99–2.09 Å, 1 Sn at 2.79 Å
O ×6 at 0.2911 0.2911 0.6973; neighbours 2 Sn at 2.09 Å, 1 Mg at 2.17 Å, 1 Ba at 2.67 Å
O ×2 at 0.3333 0.6667 0.0000; neighbours 2 Sn at 1.99 Å, 3 Ba at 3.39 Å
Volume 201.8 Å³ per formula unit, formation energy -627 kcal/mol
Same arrangement of atoms: BaZnSn4O8